## Relaxed crystal structure (calculated, ±3 kJ/mol per atom)

GaMo4CS8
Space group Cm (No. 8), 28 atoms in the conventional cell
Cell: a = 11.853 Å, b = 6.926 Å, c = 6.934 Å, β = 118.79 °
Ga ×2 at 0.5086 0.5000 0.9735
Mo ×2 at 0.1047 0.5000 0.4191
Mo ×4 at 0.9005 0.7036 0.4148
Mo ×2 at 0.0646 0.5000 0.7819
C ×2 at 0.2300 0.5000 0.0786
S ×4 at 0.1221 0.7652 0.6445
S ×4 at 0.1573 0.7118 0.1622
S ×2 at 0.3554 0.5000 0.6015
S ×2 at 0.3987 0.5000 0.1994
S ×2 at 0.8893 0.5000 0.1326
S ×2 at 0.8397 0.5000 0.6207
Volume 249.4 Å³ per formula unit, formation energy -617 kJ/mol